Relaxed crystal structures (computed, machine-learned potential, ±0.03 eV/atom)

LiSr2ReO6
Space group I4/m (No. 87), 20 atoms in the conventional cell
Cell: a = 5.493 Å, c = 7.927 Å
Sr ×4 at 0.5000 0.0000 0.2500; neighbours 12 O at 2.58–2.99 Å
Li ×2 at 0.5000 0.5000 0.0000; neighbours 6 O at 2.06–2.09 Å
Re ×2 at 0.0000 0.0000 0.0000; neighbours 6 O at 1.87 Å
O ×8 at 0.3007 0.2250 0.5000; neighbours 1 Re at 1.87 Å, 1 Li at 2.06 Å, 4 Sr at 2.58–2.99 Å
O ×4 at 0.0000 0.0000 0.2366; neighbours 1 Re at 1.88 Å, 1 Li at 2.09 Å, 4 Sr at 2.75 Å
Volume 119.6 Å³ per formula unit, formation energy -2.551 eV/atom
Same arrangement of atoms: Sr2ZrTiO6, Sr2NiMoO6, Sr2CrSbO6, Sr2GdRuO6

Sr2LuVO6
Space group Fm-3m (No. 225), 40 atoms in the conventional cell
Cell: a = 8.014 Å
Sr ×8 at 0.7500 0.7500 0.7500; neighbours 12 O at 2.84 Å
Lu ×4 at 0.0000 0.5000 0.0000; neighbours 6 O at 2.14 Å
V ×4 at 0.0000 0.0000 0.0000; neighbours 6 O at 1.87 Å
O ×24 at 0.7671 0.0000 0.0000; neighbours 1 V at 1.87 Å, 1 Lu at 2.14 Å, 4 Sr at 2.84 Å
Volume 128.7 Å³ per formula unit, formation energy -3.183 eV/atom
Same arrangement of atoms: K2BiAuCl6, Rb2YAuCl6, Cs2AgPrCl6, Ba2TiUO6